# Bond lengths by coordination number (calculated)

bond,neighbours,"average length, median (Å)","average length, middle 80% (Å)",crystals,example
Ti(II)–Cl,6,2.54,2.52–2.56,9,Na2TiCl4
V(II)–Cl,6,2.48,2.46–2.50,7,CsVCl3
Cr(II)–Cl,6,2.55,2.47–2.56,11,RbCrCl3
Mn(II)–Cl,6,2.53,2.51–2.55,19,NaMnCl3
Fe(II)–Cl,6,2.47,2.46–2.49,15,FeHfCl6
Co(II)–Cl,6,2.44,2.44–2.46,13,Li2CoCl4
Ni(II)–Cl,6,2.41,2.39–2.42,8,RbNiCl3